## Mixtures of solids and their lowest-energy products at 0 K (computed, from a machine-learned potential)

SiCl4 + HCl: no products of lower energy found

ErCl3 + GaCl3: no products of lower energy found

Na2S + Sm → 2 Na + SmS
Formation energies (eV): Na2S -3.85; Sm 0.00; Na 0.00; SmS -4.81.
ΔE = 2×(0.00) + 1×(-4.81) − 1×(-3.85) − 1×(0.00) = -0.96 ± 0.14 eV

* * *

SiCl4 + Pd: no products of lower energy found

Al2O3 + Pb: no products of lower energy found

SnS2 + Hg = HgS + SnS
Formation energies (eV): SnS2 -1.545; Hg 0.000; HgS -0.503; SnS -1.062.
ΔE = 1×(-0.503) + 1×(-1.062) − 1×(-1.545) − 1×(0.000) ≈ -0.02 ± 0.14 eV

RhCl3 + Ho = Rh + HoCl3
Formation energies (eV): RhCl3 -3.205; Ho 0.000; Rh 0.000; HoCl3 -10.027.
ΔE = 1×(0.000) + 1×(-10.027) − 1×(-3.205) − 1×(0.000) ≈ -6.82 ± 0.1 eV

CoF3 + 3 CsF = Cs3CoF6
Formation energies (eV): CoF3 -8.1614; CsF -5.7554; Cs3CoF6 -27.0308.
ΔE = 1×(-27.0308) − 1×(-8.1614) − 3×(-5.7554) ≈ -1.60 ± 0.07 eV

2 KCl + BeCl2 = K2BeCl4
Formation energies (eV): KCl -4.528; BeCl2 -5.191; K2BeCl4 -14.703.
ΔE = 1×(-14.703) − 2×(-4.528) − 1×(-5.191) ≈ -0.46 ± 0.05 eV

BiCl3 + MoCl4: no products of lower energy found

2 TlCl + PdCl2 = Tl2PdCl4
Formation energies (eV): TlCl -2.10; PdCl2 -1.87; Tl2PdCl4 -6.35.
ΔE = 1×(-6.35) − 2×(-2.10) − 1×(-1.87) = -0.28 ± 0.05 eV

3 PCl5 + 5 Er = 3 P + 5 ErCl3
Formation energies (eV): PCl5 -4.53; Er 0.00; P 0.00; ErCl3 -10.05.
ΔE = 3×(0.00) + 5×(-10.05) − 3×(-4.53) − 5×(0.00) = -36.66 ± 0.5 eV

SrS + Cs: no products of lower energy found

* * *

## Si–Cl compounds (±3 kJ/mol per atom of the compound)

Si3Cl8: Cl per Si 2.67; formation energy per Si -466 kJ/mol; formation energy per Cl -175 kJ/mol. SiCl4: Cl per Si 4.00; formation energy per Si -714 kJ/mol; formation energy per Cl -179 kJ/mol.

Si3Cl8 + 2 Cl2 -> 3 SiCl4: -745 ± 30 kJ/mol, or -186 per Cl

* * *

## Mixtures of solids and their lowest-energy products at 0 K

SiCl4 + 2 Sm ⟶ Si + 2 SmCl2   -890 ± 13 kJ/mol
BeBr2 + Zn: no products of lower energy found
2 PmBr3 + Ho ⟶ HoBr2 + 2 PmBr2   -115 ± 17 kJ/mol
CaBr2 + Nd: no products of lower energy found

* * *

SiCl4 + Cu: no products of lower energy found
3 V2O5 + 5 Ni → 5 NiO + 2 V3O5   -4.33 ± 0.5 eV
Cr2Se3 + NiSe: no products of lower energy found
MgSe + Mn: no products of lower energy found
TiCl4 + 4 Cs → Ti + 4 CsCl   -9.82 ± 0.18 eV
8 GeBr2 + 4 BBr3 → 4 B + Ge + 7 GeBr4   -1.54 ± 0.8 eV
In2S3 + 2 Y → 2 In + Y2S3   -8.48 ± 0.2 eV
GaF3 + KF → KGaF4   -0.69 ± 0.04 eV

* * *

3 SiCl4 + 4 Pr -> 3 Si + 4 PrCl3   -20.97 ± 0.4 eV
NaF + NiF2 -> NaNiF3   -0.18 ± 0.04 eV
Pr2O3 + 2 Lu -> 2 Pr + Lu2O3   -1.24 ± 0.14 eV
TmI3 + LuI3: no products of lower energy found
3 CO2 + 4 Y -> 3 C + 2 Y2O3   -26.60 ± 0.3 eV
PCl3 + PrCl3: no products of lower energy found
ZnF2 + Sr -> Zn + SrF2   -4.76 ± 0.08 eV
NiS + 3 Eu2S3 -> 2 Eu3S4 + NiS2   -0.50 ± 0.4 eV
Rb2Se + Re: no products of lower energy found
3 PdSe2 + 4 Lu -> 3 Pd + 2 Lu2Se3   -18.26 ± 0.5 eV